# Crystal structures (computed, ±0.7 kcal/mol per atom)

### V4O7F5
Space group P1 (No. 1), 16 atoms in the conventional cell
Cell: a = 5.112 Å, b = 5.275 Å, c = 8.949 Å, α = 73.99 °, β = 73.81 °, γ = 62.14 °
V ×1 at 0.7421 0.8001 0.7340; neighbours 4 O at 1.60–2.29 Å, 2 F at 1.92–1.94 Å
V ×1 at 0.4936 0.5569 0.4871; neighbours 4 O at 1.61–2.25 Å, 2 F at 1.93–2.03 Å
V ×1 at 0.2109 0.3041 0.2448; neighbours 3 O at 1.61–2.23 Å, 3 F at 1.88–2.07 Å
V ×1 at 0.9526 0.0321 0.9834; neighbours 3 O at 1.61–2.27 Å, 3 F at 1.87–2.06 Å
O ×1 at 0.8091 0.3493 0.8789; neighbours 2 V at 1.61–2.29 Å
O ×1 at 0.7019 0.1130 0.6326; neighbours 2 V at 1.60–2.25 Å
O ×1 at 0.8522 0.8297 0.9186; neighbours 2 V at 1.66–1.95 Å
O ×1 at 0.8605 0.3887 0.3420; neighbours 2 V at 1.66–1.93 Å
O ×1 at 0.3201 0.8480 0.3700; neighbours 2 V at 1.61–2.23 Å
O ×1 at 0.2007 0.6080 0.1388; neighbours 2 V at 1.61–2.27 Å
O ×1 at 0.6413 0.6637 0.5866; neighbours 2 V at 1.65–1.94 Å
F ×1 at 0.3574 0.3100 0.4162; neighbours 2 V at 1.90–2.03 Å
F ×1 at 0.3401 0.8962 0.8504; neighbours 2 V at 1.92 Å
F ×1 at 0.1620 0.5681 0.6579; neighbours 2 V at 1.93 Å
F ×1 at 0.1859 0.1439 0.0885; neighbours 2 V at 1.88–2.06 Å
F ×1 at 0.6697 0.0881 0.1703; neighbours 2 V at 1.87–2.07 Å
Volume 201.8 Å³ per formula unit, formation energy -950 kcal/mol

### V2O3F
Space group Ama2 (No. 40), 48 atoms in the conventional cell
Cell: a = 6.268 Å, b = 13.243 Å, c = 5.963 Å
V ×4 at 0.2500 0.8700 0.2487; neighbours 4 O at 1.91–2.06 Å, 2 F at 2.00 Å, 1 V at 2.87 Å
V ×4 at 0.2500 0.8649 0.7668; neighbours 4 O at 1.83–2.14 Å, 2 F at 1.97 Å, 1 V at 2.87 Å
V ×4 at 0.2500 0.6058 0.9916; neighbours 6 O at 1.74–2.25 Å
V ×4 at 0.2500 0.6235 0.4976; neighbours 4 O at 1.93–1.99 Å, 2 F at 1.98–2.01 Å
O ×4 at 0.2500 0.9749 0.5043; neighbours 3 V at 1.74–2.14 Å
O ×8 at 0.9578 0.8753 0.7451; neighbours 3 V at 1.84–2.01 Å
O ×8 at 0.9459 0.8780 0.2483; neighbours 3 V at 1.91–1.93 Å
O ×4 at 0.2500 0.7755 0.0008; neighbours 3 V at 1.83–2.25 Å
F ×4 at 0.2500 0.9717 0.9967; neighbours 3 V at 1.97–2.02 Å
F ×4 at 0.2500 0.7731 0.5067; neighbours 3 V at 1.97–2.00 Å
Volume 61.9 Å³ per formula unit, formation energy -360 kcal/mol

### V2O3F3
Space group P1 (No. 1), 16 atoms in the conventional cell
Cell: a = 5.147 Å, b = 5.189 Å, c = 9.141 Å, α = 89.21 °, β = 74.60 °, γ = 61.03 °
V ×1 at 0.0189 0.9517 0.9842; neighbours 3 O at 1.60–2.27 Å, 3 F at 1.93 Å
V ×1 at 0.5354 0.2039 0.7336; neighbours 3 O at 1.60–2.25 Å, 3 F at 1.92–1.95 Å
V ×1 at 0.0428 0.4405 0.4936; neighbours 3 O at 1.61–2.25 Å, 3 F at 1.88–2.05 Å
V ×1 at 0.5552 0.7191 0.2272; neighbours 3 O at 1.61–2.26 Å, 3 F at 1.88–2.04 Å
O ×1 at 0.1770 0.6492 0.8710; neighbours 2 V at 1.60–2.25 Å
O ×1 at 0.1751 0.1533 0.3716; neighbours 2 V at 1.61–2.26 Å
O ×1 at 0.7943 0.8877 0.6367; neighbours 2 V at 1.60–2.25 Å
O ×1 at 0.7969 0.3870 0.1406; neighbours 2 V at 1.61–2.27 Å
O ×1 at 0.2355 0.3083 0.6211; neighbours 2 V at 1.66–1.94 Å
O ×1 at 0.6756 0.9281 0.1239; neighbours 2 V at 1.66–1.94 Å
F ×1 at 0.6696 0.4535 0.6146; neighbours 2 V at 1.91–1.94 Å
F ×1 at 0.2313 0.7976 0.1384; neighbours 2 V at 1.91–1.94 Å
F ×1 at 0.3146 0.0819 0.8972; neighbours 2 V at 1.92 Å
F ×1 at 0.7357 0.7150 0.3823; neighbours 2 V at 1.88–2.05 Å
F ×1 at 0.7511 0.2259 0.8747; neighbours 2 V at 1.93–1.95 Å
F ×1 at 0.2912 0.5972 0.3893; neighbours 2 V at 1.88–2.04 Å
Volume 102.0 Å³ per formula unit, formation energy -492 kcal/mol

### V3O4F2
Space group Amm2 (No. 38), 36 atoms in the conventional cell
Cell: a = 3.008 Å, b = 6.390 Å, c = 19.395 Å
V ×2 at 0.0000 0.5000 0.4941; neighbours 4 O at 1.95 Å, 2 F at 2.05 Å
V ×2 at 0.5000 0.5000 0.3342; neighbours 2 O at 1.86–1.93 Å, 4 F at 1.96 Å
V ×2 at 0.5000 0.0000 0.4915; neighbours 5 O at 1.78–1.96 Å, 1 F at 2.13 Å
V ×2 at 0.0000 0.0000 0.3310; neighbours 4 O at 1.92–2.01 Å, 2 F at 1.95 Å
V ×2 at 0.0000 0.5000 0.1731; neighbours 4 O at 1.85–1.92 Å, 2 F at 2.05 Å
V ×2 at 0.5000 0.0000 0.1710; neighbours 5 O at 1.91–2.02 Å, 1 F at 2.03 Å
O ×2 at 0.5000 0.5000 0.4299; neighbours 3 V at 1.86–1.95 Å
O ×4 at 0.0000 0.3060 0.0024; neighbours 3 V at 1.96 Å
O ×4 at 0.0000 0.2114 0.1667; neighbours 3 V at 1.85–2.02 Å
O ×2 at 0.5000 0.0000 0.3997; neighbours 3 V at 1.78–2.01 Å
O ×2 at 0.5000 0.5000 0.2349; neighbours 3 V at 1.92 Å
O ×2 at 0.5000 0.0000 0.2693; neighbours 3 V at 1.91 Å
F ×4 at 0.0000 0.6955 0.3328; neighbours 3 V at 1.95 Å
F ×2 at 0.5000 0.5000 0.1016; neighbours 3 V at 2.05–2.13 Å
F ×2 at 0.5000 0.0000 0.0661; neighbours 3 V at 2.03–2.05 Å
Volume 93.2 Å³ per formula unit, formation energy -555 kcal/mol

### V2OF5
Space group P3 (No. 143), 24 atoms in the conventional cell
Cell: a = 8.315 Å, c = 4.536 Å
V ×3 at 0.3392 0.3414 0.2514; neighbours 5 F at 1.90–1.95 Å, 1 O at 2.04 Å
V ×3 at 0.0046 0.3180 0.7703; neighbours 1 O at 1.63 Å, 5 F at 1.94–2.00 Å
O ×3 at 0.1133 0.2450 0.9817; neighbours 2 V at 1.63–2.04 Å
F ×3 at 0.8788 0.1142 0.4944; neighbours 2 V at 1.93 Å
F ×3 at 0.5364 0.0906 0.5106; neighbours 2 V at 1.95–2.00 Å
F ×3 at 0.7795 0.2149 0.0036; neighbours 2 V at 1.93 Å
F ×3 at 0.2153 0.4322 0.4944; neighbours 2 V at 1.90–1.97 Å
F ×3 at 0.4510 0.5488 0.9936; neighbours 2 V at 1.90–1.96 Å
Volume 90.5 Å³ per formula unit, formation energy -551 kcal/mol

### V2OF5
Space group P1 (No. 1), 24 atoms in the conventional cell
Cell: a = 5.079 Å, b = 5.099 Å, c = 13.266 Å, α = 90.17 °, β = 90.07 °, γ = 119.67 °
V ×1 at 0.9989 0.0057 0.5009; neighbours 5 F at 1.89–1.97 Å, 1 O at 2.00 Å
V ×1 at 0.0303 0.9992 0.0072; neighbours 1 O at 1.62 Å, 5 F at 1.92–2.05 Å
V ×1 at 0.3391 0.6699 0.1675; neighbours 5 F at 1.90–1.94 Å, 1 O at 2.00 Å
V ×1 at 0.6931 0.3368 0.3405; neighbours 1 O at 1.62 Å, 5 F at 1.93–2.00 Å
V ×1 at 0.3304 0.6870 0.6743; neighbours 1 O at 1.62 Å, 5 F at 1.91–2.05 Å
V ×1 at 0.6668 0.3254 0.8343; neighbours 5 F at 1.89–1.96 Å, 1 O at 2.00 Å
O ×1 at 0.2486 0.9342 0.0794; neighbours 2 V at 1.62–2.00 Å
O ×1 at 0.3981 0.9649 0.7493; neighbours 2 V at 1.62–2.00 Å
O ×1 at 0.9088 0.2713 0.4143; neighbours 2 V at 1.62–2.00 Å
F ×1 at 0.4097 0.4000 0.2518; neighbours 2 V at 1.94–2.00 Å
F ×1 at 0.0049 0.6124 0.2497; neighbours 2 V at 1.92–1.93 Å
F ×1 at 0.0559 0.7156 0.5824; neighbours 2 V at 1.91–1.97 Å
F ×1 at 0.3366 0.2815 0.9159; neighbours 2 V at 1.92–1.94 Å
F ×1 at 0.3242 0.0688 0.4143; neighbours 2 V at 1.91–1.95 Å
F ×1 at 0.9911 0.3760 0.7482; neighbours 2 V at 1.92–1.94 Å
F ×1 at 0.5985 0.5794 0.7452; neighbours 2 V at 1.91–1.94 Å
F ×1 at 0.0632 0.3390 0.0840; neighbours 2 V at 1.92–1.94 Å
F ×1 at 0.7270 0.6791 0.4143; neighbours 2 V at 1.93 Å
F ×1 at 0.6093 0.0079 0.2476; neighbours 2 V at 1.90–1.95 Å
F ×1 at 0.2618 0.3282 0.5854; neighbours 2 V at 1.89–2.05 Å
F ×1 at 0.9457 0.6861 0.9110; neighbours 2 V at 1.92–1.96 Å
F ×1 at 0.6555 0.9256 0.5810; neighbours 2 V at 1.91–1.94 Å
F ×1 at 0.7402 0.0767 0.9217; neighbours 2 V at 1.89–2.05 Å
F ×1 at 0.6619 0.7293 0.0797; neighbours 2 V at 1.91–1.94 Å
Volume 99.5 Å³ per formula unit, formation energy -556 kcal/mol

### VO2F
Space group Pnma (No. 62), 16 atoms in the conventional cell
Cell: a = 12.438 Å, b = 3.566 Å, c = 4.369 Å
V ×4 at 0.5921 0.7500 0.6106; neighbours 4 O at 1.57–1.99 Å, 1 F at 1.73 Å
O ×4 at 0.5626 0.2500 0.5036; neighbours 3 V at 1.88–1.99 Å
O ×4 at 0.5922 0.7500 0.9709; neighbours 1 V at 1.57 Å
F ×4 at 0.7263 0.7500 0.5039; neighbours 1 V at 1.73 Å
Volume 48.4 Å³ per formula unit, formation energy -227 kcal/mol

### V6O7F5
Space group P1 (No. 1), 18 atoms in the conventional cell
Cell: a = 4.578 Å, b = 5.485 Å, c = 7.614 Å, α = 86.15 °, β = 89.58 °, γ = 88.99 °
V ×1 at 0.5217 0.1589 0.3338; neighbours 3 O at 1.84–2.01 Å, 3 F at 1.99–2.03 Å
V ×1 at 0.4698 0.4780 0.9847; neighbours 4 O at 1.84–1.92 Å, 2 F at 2.13 Å
V ×1 at 0.5232 0.8264 0.6624; neighbours 3 O at 1.88–2.02 Å, 3 F at 2.01–2.06 Å
V ×1 at 0.9980 0.6759 0.3207; neighbours 3 O at 1.87–1.99 Å, 3 F at 1.97–2.04 Å, 1 V at 2.86 Å
V ×1 at 0.9695 0.3476 0.6710; neighbours 4 O at 1.88–2.02 Å, 2 F at 2.08–2.10 Å
V ×1 at 0.0148 0.0099 0.0160; neighbours 4 O at 1.88–2.01 Å, 2 F at 2.05–2.07 Å, 1 V at 2.86 Å
O ×1 at 0.8072 0.6331 0.5565; neighbours 3 V at 1.88–1.99 Å
O ×1 at 0.7875 0.3011 0.9109; neighbours 3 V at 1.84–2.01 Å
O ×1 at 0.8033 0.9631 0.2379; neighbours 3 V at 1.84–1.95 Å
O ×1 at 0.6875 0.1318 0.5707; neighbours 3 V at 1.93–1.96 Å
O ×1 at 0.3004 0.5362 0.7674; neighbours 3 V at 1.84–2.02 Å
O ×1 at 0.3025 0.2068 0.1062; neighbours 3 V at 1.87–2.01 Å
O ×1 at 0.2144 0.6984 0.0998; neighbours 3 V at 1.92–1.99 Å
F ×1 at 0.7088 0.7974 0.9010; neighbours 3 V at 2.01–2.14 Å
F ×1 at 0.6973 0.4657 0.2285; neighbours 3 V at 1.97–2.13 Å
F ×1 at 0.3023 0.8669 0.4341; neighbours 3 V at 1.99–2.01 Å
F ×1 at 0.1959 0.0357 0.7683; neighbours 3 V at 2.05–2.08 Å
F ×1 at 0.1957 0.3670 0.4300; neighbours 3 V at 2.03–2.10 Å
Volume 190.7 Å³ per formula unit, formation energy -1142 kcal/mol